## Crystal structures (computed, machine-learned potential, ±0.03 eV/atom)

### Rb2AgScI6
Space group Fm-3m (No. 225), 40 atoms in the conventional cell
Cell: a = 11.623 Å
Rb ×8 at 0.7500 0.2500 0.7500
Sc ×4 at 0.0000 0.0000 0.5000
Ag ×4 at 0.0000 0.5000 0.5000
I ×24 at 0.7454 0.0000 0.0000
Volume 392.5 Å³ per formula unit, formation energy −1.297 eV/atom
Same arrangement of atoms: K2NaTlCl6, Cs2KInBr6, Ca2GaVO6, Rb2HgInI6

### Ag3SI
Space group Pm-3m (No. 221), 5 atoms in the conventional cell
Cell: a = 4.912 Å
Ag ×3 at 0.5000 0.5000 0.0000
S ×1 at 0.5000 0.5000 0.5000
I ×1 at 0.0000 0.0000 0.0000
Volume 118.5 Å³ per formula unit, formation energy −0.125 eV/atom
Same arrangement of atoms: HgVO3, KCdF3, NaTiO3, CsSrF3

### Ag3SI
Space group Pm (No. 6), 5 atoms in the conventional cell
Cell: a = 4.865 Å, b = 4.718 Å, c = 5.052 Å, β = 90.46 °
Ag ×1 at 0.5683 0.0000 0.8710
Ag ×1 at 0.9304 0.5000 0.1113
Ag ×1 at 0.0552 0.0000 0.5051
S ×1 at 0.0677 0.0000 0.0069
I ×1 at 0.5086 0.5000 0.5056
Volume 116.0 Å³ per formula unit, formation energy −0.163 eV/atom